## Solid-state reactions, energies at 0 K (computed, machine-learned potential)

3 ZnTe + 2 GdBr3 → 3 ZnBr2 + Gd2Te3   53 ± 10 kcal/mol
LiCl + NaF → LiF + NaCl   -11 ± 0.7 kcal/mol
AlI3 + LaN → AlN + LaI3   -99 ± 5 kcal/mol
3 NaF + LuI3 → 3 NaI + LuF3   -64 ± 1.7 kcal/mol
2 La2O3 + 3 HfF4 → 4 LaF3 + 3 HfO2   -205 ± 10 kcal/mol
Sr3N2 + La2Se3 → 3 SrSe + 2 LaN   -126 ± 8 kcal/mol
3 Ag2O + La2Te3 → 3 Ag2Te + La2O3   -216 ± 10 kcal/mol
3 LiCl + AlBr3 → 3 LiBr + AlCl3   -4 ± 1.7 kcal/mol
3 Rb2S + Al2Te3 → 3 Rb2Te + Al2S3   -79 ± 10 kcal/mol
Ca3N2 + 3 SrO → 3 CaO + Sr3N2   -1 ± 9 kcal/mol


## Relaxed crystal structure (±0.03 eV/atom)

ZnNiTe3O8
Space group C2 (No. 5), 52 atoms in the conventional cell
Cell: a = 12.435 Å, b = 5.182 Å, c = 11.570 Å, β = 98.85 °
Zn ×4; neighbours 5 O at 2.00–2.17 Å
Ni ×4; neighbours 6 O at 2.01–2.17 Å
Te ×4; neighbours 4 O at 1.87–2.33 Å
Te ×4; neighbours 4 O at 1.88–2.27 Å
Te ×2; neighbours 4 O at 1.87–2.09 Å
Te ×2; neighbours 4 O at 1.87–2.08 Å
O ×4; neighbours 2 Te at 1.93–2.33 Å, 1 Zn at 2.17 Å, 1 Ni at 2.17 Å
O ×4; neighbours 2 Te at 1.91–2.27 Å, 1 Ni at 2.13 Å
O ×4; neighbours 1 Te at 1.87 Å, 1 Zn at 2.00 Å
O ×4; neighbours 1 Te at 1.87 Å, 1 Ni at 2.02 Å
O ×4; neighbours 2 Te at 1.94–2.09 Å, 1 Ni at 2.09 Å
O ×4; neighbours 2 Te at 1.95–2.08 Å, 1 Zn at 2.13 Å
O ×4; neighbours 1 Te at 1.87 Å, 2 Ni at 2.01–2.04 Å
O ×4; neighbours 1 Te at 1.88 Å, 2 Zn at 2.01–2.04 Å
Volume 184.2 Å³ per formula unit, formation energy -1.300 eV/atom


## Median bond lengths in relaxed crystals

bond       neighbours  average length, median (Å)  average length, middle 80% (Å)  crystals  example
Zn(II)–Te  4           2.64                        2.63–2.66                       7         Zn3Ga2Te6


## ZnTe polymorphs (±7 meV/atom)

A) Cmcm, 48.0 Å³ per formula unit, energy above the lowest 266 meV/atom; a = 5.530 Å, b = 6.482 Å, c = 5.351 Å
   Zn (0.000, 0.865, 0.250): 5 Te at 2.69–2.84 Å
   Te (0.000, 0.280, 0.250): 5 Zn at 2.69–2.84 Å

B) F-43m, 56.3 Å³ per formula unit, energy above the lowest 0 meV/atom; a = 6.083 Å
   Zn (0.500, 0.000, 0.000): 4 Te at 2.63 Å
   Te (0.750, 0.750, 0.250): 4 Zn at 2.63 Å

C) P6_3mc, 56.3 Å³ per formula unit, energy above the lowest 5 meV/atom; a = 4.292 Å, c = 7.063 Å
   Zn (0.333, 0.667, 0.001): 4 Te at 2.63 Å
   Te (0.333, 0.667, 0.374): 4 Zn at 2.63 Å


## Mixtures of solids and their lowest-energy products at 0 K

ZnTe + 2 K = Zn + K2Te   -54 ± 4 kcal/mol
La2O3 + Ce2O3: no products of lower energy found


## Relaxed crystal structure (±0.03 eV/atom)

### ZnTe2O5
Space group Pnma (No. 62), 64 atoms in the conventional cell
Cell: a = 9.008 Å, b = 12.074 Å, c = 8.461 Å
Zn ×8 at 0.0118 0.6233 0.0219; neighbours 6 O at 2.04–2.18 Å
Te ×4 at 0.1076 0.7500 0.7001; neighbours 5 O at 1.87–2.23 Å
Te ×8 at 0.1482 0.0148 0.3383; neighbours 3 O at 1.87–1.94 Å
Te ×4 at 0.1712 0.2500 0.6754; neighbours 3 O at 1.88 Å
O ×8 at 0.0068 0.1276 0.4011; neighbours 2 Te at 1.94–1.99 Å
O ×4 at 0.0276 0.2500 0.1316; neighbours 1 Te at 1.87 Å, 2 Zn at 2.04 Å
O ×8 at 0.1189 0.0133 0.1195; neighbours 1 Te at 1.87 Å, 2 Zn at 2.08–2.14 Å
O ×4 at 0.1200 0.7500 0.1642; neighbours 1 Te at 1.88 Å, 2 Zn at 2.18 Å
O ×8 at 0.1543 0.1294 0.8140; neighbours 1 Te at 1.88 Å, 1 Zn at 2.04 Å
O ×8 at 0.1943 0.6149 0.8538; neighbours 2 Te at 1.87–2.23 Å, 1 Zn at 2.18 Å
Volume 115.0 Å³ per formula unit, formation energy -1.322 eV/atom